Ternary bromides from GeBr2 and bromides of the alkali metals (calculated, from a machine-learned potential, ±4 kJ/mol)

element  reaction                reaction energy per formula unit formed (kJ/mol)
K        KBr + GeBr2 ⟶ KGeBr3    -11
Rb       RbBr + GeBr2 ⟶ RbGeBr3  -23
Cs       CsBr + GeBr2 ⟶ CsGeBr3  -35